## Polymorphs of CaB2O8 (computed, ±1.7 kcal/mol)

A) P2/c, 133.2 Å³ per formula unit, energy above the lowest 0.0 kcal/mol; a = 7.132 Å, b = 5.485 Å, c = 14.961 Å, β = 114.4 °
   Ca: 9 O at 2.23–2.97 Å
   B: 3 to 4 O at 1.29–1.68 Å
   O: 0 to 1 B at 1.29–1.68 Å, 0 to 2 Ca at 2.23–2.97 Å, 0 to 1 O at 1.33–1.44 Å

B) P-1, 133.3 Å³ per formula unit, energy above the lowest 15.1 kcal/mol; a = 6.281 Å, b = 6.538 Å, c = 7.335 Å, α = 76.3 °, β = 71.8 °, γ = 70.4 °
   Ca: 9 O at 2.30–2.93 Å
   B: 3 to 4 O at 1.31–1.45 Å
   O: 0 to 1 O at 1.33–1.56 Å, 0 to 1 B at 1.31–1.45 Å, 1 to 2 Ca at 2.30–2.93 Å


## Polymorphs of CaH4B2O6 (±2 kcal/mol)

a) P2_1/c, 101.8 Å³ per formula unit, relative energy 0.0 kcal/mol; a = 6.867 Å, b = 12.245 Å, c = 11.212 Å, β = 120.2 °
   Ca: 9 O at 2.36–3.12 Å
   B: 4 O at 1.43–1.51 Å
   H: 1 O at 0.97–0.99 Å
   O: 1 to 2 B at 1.43–1.51 Å, 0 to 3 Ca at 2.36–3.12 Å, 0 to 1 H at 0.97–0.99 Å

b) C2/c, 104.4 Å³ per formula unit, relative energy 0.3 kcal/mol; a = 9.986 Å, b = 9.488 Å, c = 4.407 Å, β = 91.1 °
   Ca: 8 O at 2.33–2.81 Å
   B: 4 O at 1.45–1.50 Å
   H: 1 O at 0.97 Å
   O: 1 to 2 B at 1.45–1.50 Å, 1 to 2 Ca at 2.33–2.81 Å, 0 to 1 H at 0.97 Å